Relaxed crystal structure (calculated, machine-learned potential, ±0.7 kcal/mol per atom)

LiBePO5
Space group Pna2_1 (No. 33), 32 atoms in the conventional cell
Cell: a = 9.792 Å, b = 7.560 Å, c = 4.721 Å
Li ×4; neighbours 4 O at 1.89–2.11 Å
Be ×4; neighbours 4 O at 1.60–1.64 Å
P ×4; neighbours 4 O at 1.52–1.54 Å
O ×4; neighbours 1 P at 1.52 Å, 1 Be at 1.60 Å
O ×4; neighbours 1 P at 1.53 Å, 1 Be at 1.62 Å, 1 Li at 1.89 Å
O ×4; neighbours 1 P at 1.54 Å, 1 Be at 1.64 Å, 1 Li at 1.90 Å
O ×4; neighbours 1 P at 1.54 Å, 1 Be at 1.62 Å, 1 Li at 1.89 Å
O ×4; neighbours 1 Li at 2.11 Å
Volume 87.4 Å³ per formula unit, formation energy −399 kcal/mol

* * *

Relaxed crystal structures (±0.05 eV per atom)

### BeP2
Space group Imma (No. 74), 12 atoms in the conventional cell
Cell: a = 3.164 Å, b = 4.066 Å, c = 14.832 Å
Be ×4 at 0.0000 0.2500 0.8054; neighbours 2 P at 2.25 Å, 2 Be at 2.28 Å
P ×4 at 0.5000 0.7500 0.6299; neighbours 2 P at 2.19 Å, 2 Be at 2.25 Å
P ×4 at 0.5000 0.7500 0.9717; neighbours 4 P at 2.19 Å
Volume 47.7 Å³ per formula unit, formation energy 0.60 eV per formula unit

### La3Ga5O12
Space group Ia-3d (No. 230), 160 atoms in the conventional cell
Cell: a = 12.611 Å
La ×24 at 0.8750 0.5000 0.2500; neighbours 8 O at 2.44–2.56 Å
Ga ×24 at 0.2500 0.8750 0.0000; neighbours 4 O at 1.86 Å
Ga ×16 at 0.2500 0.7500 0.7500; neighbours 6 O at 2.01 Å
O ×96 at 0.7186 0.6023 0.3004; neighbours 2 Ga at 1.86–2.01 Å, 2 La at 2.44–2.56 Å
Volume 250.7 Å³ per formula unit, formation energy -57.79 eV per formula unit

* * *

Be3P2 polymorphs (±0.8 kcal/mol)

1) Pn-3m, 64.8 Å³ per formula unit, relative energy 20.3 kcal/mol
   Be: 4 P at 2.19 Å
   P: 6 Be at 2.19 Å
2) I4_1/acd, 66.2 Å³ per formula unit, relative energy 9.8 kcal/mol
   Be: 4 P at 2.14–2.36 Å
   Be: 4 P at 2.04–2.26 Å
   Be: 4 P at 2.16–2.36 Å
   P: 4 Be at 2.04 Å
   P: 8 Be at 2.36 Å
   P: 6 Be at 2.14–2.25 Å
   P: 6 Be at 2.16–2.21 Å
   P: 6 Be at 2.16–2.26 Å
3) Ia-3, 65.6 Å³ per formula unit, relative energy 0.0 kcal/mol
   Be: 4 P at 2.17–2.24 Å
   P: 6 Be at 2.17–2.24 Å
   P: 6 Be at 2.19 Å

* * *

Relaxed crystal structure (±3 kJ/mol per atom)

### BePbF4
Space group P-1 (No. 2), 24 atoms in the conventional cell
Cell: a = 5.297 Å, b = 7.137 Å, c = 8.988 Å, α = 89.82 °, β = 89.97 °, γ = 87.46 °
Be ×2 at 0.2488 0.2513 0.4346
Be ×2 at 0.2493 0.2490 0.9346
Pb ×2 at 0.2510 0.7508 0.2723
Pb ×2 at 0.2504 0.7498 0.7722
F ×2 at 0.0106 0.2874 0.5282
F ×2 at 0.4868 0.2134 0.0288
F ×2 at 0.5075 0.7812 0.4755
F ×2 at 0.9951 0.7187 0.9763
F ×2 at 0.2054 0.0820 0.3303
F ×2 at 0.2930 0.4181 0.8294
F ×2 at 0.2875 0.4165 0.3246
F ×2 at 0.2121 0.0836 0.8253
Volume 84.9 Å³ per formula unit, formation energy −1696 kJ/mol

* * *

Relaxed crystal structures (±0.05 eV/atom)

### BePb3
Space group I4/mmm (No. 139), 8 atoms in the conventional cell
Cell: a = 4.667 Å, c = 9.431 Å
Be ×2 at 0.0000 0.0000 0.0000
Pb ×4 at 0.0000 0.5000 0.2500
Pb ×2 at 0.0000 0.0000 0.5000
Volume 102.7 Å³ per formula unit, formation energy 0.514 eV/atom

---

### Li2PdN4O10
Space group Pna2_1 (No. 33), 68 atoms in the conventional cell
Cell: a = 9.939 Å, b = 9.048 Å, c = 9.290 Å
Li ×4 at 0.4140 0.3368 0.8484
Li ×4 at 0.3935 0.3802 0.2065
Pd ×4 at 0.4788 0.1629 0.4962
N ×4 at 0.5086 0.9388 0.4672
N ×4 at 0.4735 0.3827 0.5296
N ×4 at 0.3215 0.1214 0.6292
N ×4 at 0.6213 0.1991 0.3459
O ×4 at 0.2517 0.0142 0.5931
O ×4 at 0.7379 0.1548 0.3628
O ×4 at 0.6017 0.8870 0.5570
O ×4 at 0.4627 0.8559 0.3788
O ×4 at 0.2912 0.1942 0.7361
O ×4 at 0.5863 0.2620 0.2349
O ×4 at 0.4811 0.4296 0.6544
O ×4 at 0.4765 0.4690 0.4276
O ×4 at 0.2543 0.5029 0.8222
O ×4 at 0.6334 0.7410 0.5353
Volume 208.9 Å³ per formula unit, formation energy -0.347 eV/atom

---

### V3As2O9
Space group P4bm (No. 100), 28 atoms in the conventional cell
Cell: a = 8.941 Å, c = 4.533 Å
V ×4 at 0.8859 0.6141 0.3588
V ×2 at 0.5000 0.5000 0.4309
As ×4 at 0.7009 0.7991 0.7141
O ×8 at 0.6824 0.6205 0.5304
O ×4 at 0.5990 0.9010 0.4417
O ×2 at 0.5000 0.5000 0.0788
O ×4 at 0.8770 0.6230 0.0055
Volume 181.2 Å³ per formula unit, formation energy -2.115 eV/atom

---

### Y2PdSi
Space group Cm (No. 8), 8 atoms in the conventional cell
Cell: a = 8.543 Å, b = 4.932 Å, c = 4.937 Å, β = 125.19 °
Y ×2 at 0.9995 0.5000 0.2479
Y ×2 at 0.4993 0.5000 0.7474
Si ×2 at 0.2490 0.5000 0.9952
Pd ×2 at 0.2513 0.0000 0.5095
Volume 85.0 Å³ per formula unit, formation energy -0.772 eV/atom

* * *

BePb3 polymorphs (±0.6 kcal/mol)

a) I4/mmm, 102.7 Å³ per formula unit, energy above the lowest 15.2 kcal/mol; a = 4.667 Å, c = 9.431 Å
   Be (0.000, 0.000, 0.000): no near neighbours
   Pb (0.000, 0.500, 0.250): 8 Pb at 3.30–3.32 Å
   Pb (0.000, 0.000, 0.500): 8 Pb at 3.32 Å
b) P6_3/m, 102.9 Å³ per formula unit, energy above the lowest 0.0 kcal/mol; a = 7.691 Å, c = 4.019 Å
   Be (0.333, 0.667, 0.750): 6 Pb at 2.85 Å
   Pb (0.300, 0.389, 0.250): 2 Be at 2.85 Å, 8 Pb at 3.34–3.51 Å

* * *

BePbF4 polymorphs (±7 meV/atom)

a) P-1, 84.9 Å³ per formula unit, relative energy 0 meV/atom
   Be: 4 F at 1.53–1.56 Å
   Pb: 6 F at 2.29–2.81 Å
   F: 1 Be at 1.53–1.56 Å, 1 to 2 Pb at 2.29–2.81 Å
b) Pnma, 85.4 Å³ per formula unit, relative energy 1 meV/atom
   Be: 4 F at 1.53–1.56 Å
   Pb: 4 F at 2.28–2.42 Å
   F: 1 Be at 1.53–1.56 Å, 1 Pb at 2.28–2.42 Å

* * *

Relaxed crystal structures (±5 kJ/mol per atom)

### Be2PdCu
Space group Fm-3m (No. 225), 16 atoms in the conventional cell
Cell: a = 5.505 Å
Be ×8; neighbours 4 Pd at 2.38 Å, 4 Cu at 2.38 Å
Cu ×4; neighbours 8 Be at 2.38 Å, 6 Pd at 2.75 Å
Pd ×4; neighbours 8 Be at 2.38 Å, 6 Cu at 2.75 Å
Volume 41.7 Å³ per formula unit, formation energy -131 kJ/mol

### BePd2Cu
Space group Fm-3m (No. 225), 16 atoms in the conventional cell
Cell: a = 5.788 Å
Be ×4; neighbours 8 Pd at 2.51 Å
Cu ×4; neighbours 8 Pd at 2.51 Å
Pd ×8; neighbours 4 Cu at 2.51 Å, 4 Be at 2.51 Å, 6 Pd at 2.89 Å
Volume 48.5 Å³ per formula unit, formation energy -144 kJ/mol

* * *

Relaxed crystal structures (±0.05 eV/atom)

### Be15Zr6Pd8
Space group Fm-3m (No. 225), 116 atoms in the conventional cell
Cell: a = 11.368 Å
Zr ×24 at 0.2999 0.5000 0.5000; neighbours 8 Be at 2.82–2.90 Å, 4 Pd at 2.83 Å, 4 Zr at 3.22 Å
Be ×32 at 0.3255 0.8255 0.8255; neighbours 3 Be at 2.33 Å, 3 Pd at 2.41 Å, 3 Zr at 2.82 Å
Be ×24 at 0.5000 0.7500 0.2500; neighbours 4 Be at 2.33 Å, 4 Pd at 2.46 Å, 4 Zr at 2.90 Å
Be ×4 at 0.0000 0.5000 0.5000; neighbours 8 Pd at 2.46 Å
Pd ×32 at 0.1251 0.6251 0.6251; neighbours 7 Be at 2.41–2.46 Å, 3 Zr at 2.83 Å, 3 Pd at 2.84 Å
Volume 367.2 Å³ per formula unit, formation energy -0.497 eV/atom

### MgSnV3O8
Space group Cm (No. 8), 26 atoms in the conventional cell
Cell: a = 12.183 Å, b = 3.902 Å, c = 6.786 Å, β = 107.17 °
Mg ×2 at 0.6097 0.5000 0.9945; neighbours 4 O at 1.96–2.06 Å
V ×2 at 0.9080 0.5000 0.3097; neighbours 6 O at 1.87–2.14 Å
V ×2 at 0.6041 0.0000 0.6849; neighbours 6 O at 1.94–2.14 Å
V ×2 at 0.8156 0.5000 0.7457; neighbours 5 O at 1.63–2.06 Å
Sn ×2 at 0.7170 0.0000 0.3237; neighbours 6 O at 1.97–2.14 Å
O ×2 at 0.6485 0.5000 0.7307; neighbours 1 Mg at 1.98 Å, 3 V at 2.01–2.02 Å
O ×2 at 0.7284 0.5000 0.2823; neighbours 2 Sn at 1.98 Å, 1 Mg at 2.06 Å, 1 V at 2.14 Å
O ×2 at 0.8802 0.5000 0.9927; neighbours 2 V at 1.63–2.08 Å
O ×2 at 0.9383 0.5000 0.6203; neighbours 3 V at 1.93–2.03 Å
O ×2 at 0.5688 0.0000 0.3855; neighbours 2 V at 1.87–1.95 Å, 1 Sn at 1.97 Å
O ×2 at 0.6227 0.0000 0.0088; neighbours 2 Mg at 1.96 Å, 1 Sn at 2.11 Å, 1 V at 2.14 Å
O ×2 at 0.7742 0.0000 0.6538; neighbours 3 V at 2.06–2.14 Å, 1 Sn at 2.14 Å
O ×2 at 0.8747 0.0000 0.2873; neighbours 2 V at 1.99 Å, 1 Sn at 2.01 Å
Volume 154.1 Å³ per formula unit, formation energy -2.347 eV/atom

### Li2CrFe3O8
Space group C2/m (No. 12), 28 atoms in the conventional cell
Cell: a = 10.032 Å, b = 5.873 Å, c = 5.738 Å, β = 124.65 °
Li ×4 at 0.6321 0.5000 0.8778; neighbours 4 O at 1.89–2.00 Å
Cr ×2 at 0.0000 0.5000 0.0000; neighbours 6 O at 1.90–1.95 Å
Fe ×4 at 0.2500 0.2500 0.5000; neighbours 6 O at 1.99–2.03 Å
Fe ×2 at 0.0000 0.5000 0.5000; neighbours 6 O at 1.89–1.91 Å
O ×4 at 0.7717 0.5000 0.2881; neighbours 3 Fe at 1.89–2.00 Å, 1 Li at 1.94 Å
O ×8 at 0.9952 0.7191 0.7409; neighbours 2 Fe at 1.91–2.03 Å, 1 Cr at 1.95 Å, 1 Li at 2.00 Å
O ×4 at 0.7702 0.5000 0.7516; neighbours 1 Li at 1.89 Å, 1 Cr at 1.90 Å, 2 Fe at 1.99 Å
Volume 139.1 Å³ per formula unit, formation energy -1.815 eV/atom

### Ba8Ca3Nb5O24
Space group P1 (No. 1), 40 atoms in the conventional cell
Cell: a = 8.368 Å, b = 8.386 Å, c = 10.269 Å, α = 113.79 °, β = 113.76 °, γ = 90.49 °
Ba ×1 at 0.8689 0.8690 0.2463; neighbours 12 O at 2.69–3.33 Å
Ba ×1 at 0.1263 0.6360 0.7499; neighbours 12 O at 2.76–3.32 Å
Ba ×1 at 0.3804 0.3779 0.2436; neighbours 12 O at 2.78–3.25 Å
Ba ×1 at 0.6434 0.1248 0.7546; neighbours 12 O at 2.72–3.44 Å
Ba ×1 at 0.6334 0.6290 0.7475; neighbours 12 O at 2.72–3.24 Å
Ba ×1 at 0.8781 0.3820 0.2492; neighbours 12 O at 2.78–3.17 Å
Ba ×1 at 0.1288 0.1208 0.7527; neighbours 12 O at 2.77–3.30 Å
Ba ×1 at 0.3820 0.8730 0.2442; neighbours 12 O at 2.78–3.18 Å
Ca ×1 at 0.2487 0.7524 0.5001; neighbours 6 O at 2.25–2.33 Å
Ca ×1 at 0.4989 0.4955 0.9946; neighbours 6 O at 2.26–2.33 Å
Ca ×1 at 0.7519 0.2542 0.5003; neighbours 6 O at 2.25–2.33 Å
Nb ×1 at 0.7457 0.7498 0.4954; neighbours 6 O at 1.90–2.33 Å
Nb ×1 at 0.0027 0.5163 0.0009; neighbours 6 O at 1.94–2.35 Å
Nb ×1 at 0.2625 0.2376 0.5014; neighbours 6 O at 1.87–2.27 Å
Nb ×1 at 0.5178 0.9979 0.9993; neighbours 6 O at 1.94–2.35 Å
Nb ×1 at 0.0133 0.0115 0.0044; neighbours 6 O at 1.90–2.19 Å
O ×1 at 0.9812 0.7421 0.5048; neighbours 1 Nb at 1.94 Å, 1 Ca at 2.26 Å, 4 Ba at 2.82–3.06 Å
O ×1 at 0.2210 0.4765 0.9803; neighbours 1 Nb at 1.94 Å, 1 Ca at 2.27 Å, 4 Ba at 2.80–3.15 Å
O ×1 at 0.4610 0.2306 0.4581; neighbours 1 Nb at 1.88 Å, 1 Ca at 2.29 Å, 4 Ba at 2.78–3.29 Å
O ×1 at 0.7435 0.9841 0.9861; neighbours 2 Nb at 1.95–2.19 Å, 4 Ba at 2.82–3.15 Å
O ×1 at 0.6197 0.6457 0.2704; neighbours 1 Nb at 1.90 Å, 1 Ca at 2.33 Å, 4 Ba at 2.78–3.11 Å
O ×1 at 0.8651 0.3868 0.7708; neighbours 1 Nb at 1.95 Å, 1 Ca at 2.28 Å, 4 Ba at 2.77–3.16 Å
O ×1 at 0.0972 0.1133 0.2333; neighbours 2 Nb at 1.95–2.27 Å, 4 Ba at 2.87–3.17 Å
O ×1 at 0.3668 0.8932 0.7711; neighbours 1 Nb at 1.95 Å, 1 Ca at 2.29 Å, 4 Ba at 2.77–3.17 Å
O ×1 at 0.7760 0.9978 0.5256; neighbours 1 Nb at 1.97 Å, 1 Ca at 2.27 Å, 4 Ba at 2.77–3.18 Å
O ×1 at 0.0074 0.7519 0.0071; neighbours 2 Nb at 1.95–2.19 Å, 4 Ba at 2.93–3.00 Å
O ×1 at 0.2247 0.4718 0.4920; neighbours 1 Nb at 2.03 Å, 1 Ca at 2.33 Å, 4 Ba at 2.80–3.20 Å
O ×1 at 0.5029 0.2340 0.0127; neighbours 1 Nb at 1.94 Å, 1 Ca at 2.27 Å, 4 Ba at 2.79–3.13 Å
O ×1 at 0.5316 0.7791 0.5328; neighbours 1 Nb at 1.97 Å, 1 Ca at 2.25 Å, 4 Ba at 2.72–3.25 Å
O ×1 at 0.7809 0.5070 0.0210; neighbours 1 Nb at 1.95 Å, 1 Ca at 2.26 Å, 4 Ba at 2.78–3.16 Å
O ×1 at 0.0282 0.2982 0.5027; neighbours 1 Nb at 2.03 Å, 1 Ca at 2.33 Å, 4 Ba at 2.76–3.33 Å
O ×1 at 0.2458 0.0101 0.0158; neighbours 2 Nb at 1.90–2.35 Å, 4 Ba at 2.86–3.02 Å
O ×1 at 0.8940 0.8759 0.7722; neighbours 2 Nb at 1.96–2.33 Å, 4 Ba at 2.82–2.98 Å
O ×1 at 0.1359 0.6009 0.2305; neighbours 1 Nb at 1.96 Å, 1 Ca at 2.28 Å, 4 Ba at 2.78–3.19 Å
O ×1 at 0.3904 0.3438 0.7233; neighbours 1 Nb at 1.87 Å, 1 Ca at 2.30 Å, 4 Ba at 2.82–3.32 Å
O ×1 at 0.6295 0.1001 0.2310; neighbours 1 Nb at 1.95 Å, 1 Ca at 2.28 Å, 4 Ba at 2.80–3.14 Å
O ×1 at 0.7360 0.5258 0.5102; neighbours 1 Nb at 1.95 Å, 1 Ca at 2.25 Å, 4 Ba at 2.72–3.17 Å
O ×1 at 0.9931 0.2343 0.9970; neighbours 2 Nb at 1.91–2.35 Å, 4 Ba at 2.80–3.04 Å
O ×1 at 0.2053 0.0062 0.4757; neighbours 1 Nb at 1.88 Å, 1 Ca at 2.26 Å, 4 Ba at 2.69–3.44 Å
O ×1 at 0.4798 0.7629 0.9912; neighbours 1 Nb at 1.96 Å, 1 Ca at 2.26 Å, 4 Ba at 2.82–3.09 Å
Volume 590.8 Å³ per formula unit, formation energy -3.209 eV/atom

### Ba2CdMoO6
Space group Fm-3m (No. 225), 40 atoms in the conventional cell
Cell: a = 8.295 Å
Ba ×8 at 0.7500 0.2500 0.7500; neighbours 12 O at 2.94 Å
Cd ×4 at 0.5000 0.0000 0.0000; neighbours 6 O at 2.24 Å
Mo ×4 at 0.5000 0.0000 0.5000; neighbours 6 O at 1.91 Å
O ×24 at 0.7300 0.5000 0.0000; neighbours 1 Mo at 1.91 Å, 1 Cd at 2.24 Å, 4 Ba at 2.94 Å
Volume 142.7 Å³ per formula unit, formation energy -2.535 eV/atom

### C2H10NO4P
Space group P1 (No. 1), 144 atoms in the conventional cell
Cell: a = 6.968 Å, b = 9.136 Å, c = 18.988 Å, α = 90.01 °, β = 90.01 °, γ = 90.18 °
P: neighbours 4 O at 1.50–1.59 Å
H: neighbours 0 to 1 C at 1.08 Å, 0 to 1 N at 1.02–1.04 Å, 0 to 1 O at 0.99–1.01 Å
C: neighbours 3 H at 1.08 Å, 1 N at 1.48 Å
N: neighbours 2 H at 1.02–1.04 Å, 2 C at 1.48 Å
O: neighbours 1 P at 1.50–1.59 Å, 0 to 1 H at 0.99–1.01 Å
Volume 151.1 Å³ per formula unit, formation energy -0.899 eV/atom

* * *

Isostructural Be2ZPt, Z = Ti, Mn, Co, Ni and Cu, Fm-3m (No. 225) (±5 kJ/mol per atom)

Be2TiPt: a 5.693 Å; Z–Be distance 2.47 Å; energy of formation -224 kJ/mol. Be2MnPt: a 5.590 Å; Z–Be distance 2.42 Å; energy of formation -197 kJ/mol. Be2CoPt: a 5.413 Å; Z–Be distance 2.34 Å; energy of formation -228 kJ/mol. Be2NiPt: a 5.436 Å; Z–Be distance 2.35 Å; energy of formation -249 kJ/mol. Be2CuPt: a 5.521 Å; Z–Be distance 2.39 Å; energy of formation -175 kJ/mol.